# Crystal structures (calculated, ±1.2 kcal/mol per atom)

### K5Na3Nb7WO20
Space group P1 (No. 1), 144 atoms in the conventional cell
Cell: a = 11.230 Å, b = 11.276 Å, c = 17.406 Å, α = 108.74 °, β = 108.66 °, γ = 90.01 °
K: neighbours 9 to 10 O at 2.42–3.24 Å
Na: neighbours 7 to 9 O at 2.23–3.05 Å
Nb: neighbours 4 to 6 O at 1.85–2.84 Å, 0 to 1 Nb at 2.70–2.86 Å
W: neighbours 6 O at 1.94–2.20 Å
O: neighbours 0 to 3 Nb at 1.85–2.84 Å, 0 to 4 Na at 2.23–3.05 Å, 0 to 4 K at 2.42–3.24 Å, 0 to 2 W at 1.94–2.20 Å
Volume 491.1 Å³ per formula unit, formation energy -1936 kcal/mol

### Mg3Tb
Space group Fm-3m (No. 225), 16 atoms in the conventional cell
Cell: a = 7.278 Å
Tb ×4 at 0.0000 0.5000 0.0000; neighbours 14 Mg at 3.15–3.64 Å
Mg ×8 at 0.2500 0.2500 0.2500; neighbours 4 Mg at 3.15 Å, 4 Tb at 3.15 Å
Mg ×4 at 0.0000 0.0000 0.0000; neighbours 8 Mg at 3.15 Å, 6 Tb at 3.64 Å
Volume 96.4 Å³ per formula unit, formation energy -8 kcal/mol
Same arrangement of atoms: RuSi3, Mg3Y, CaZn3

### Mn2P
Space group P-62m (No. 189), 9 atoms in the conventional cell
Cell: a = 6.124 Å, c = 3.315 Å
Mn ×3 at 0.5976 0.0000 0.5000; neighbours 5 P at 2.46–2.50 Å, 12 Mn at 2.66–3.32 Å
Mn ×3 at 0.0000 0.2578 0.0000; neighbours 4 P at 2.29–2.31 Å, 10 Mn at 2.66–3.32 Å
P ×2 at 0.6667 0.3333 0.0000; neighbours 9 Mn at 2.31–2.50 Å
P ×1 at 0.0000 0.0000 0.5000; neighbours 9 Mn at 2.29–2.46 Å
Volume 35.9 Å³ per formula unit, formation energy -38 kcal/mol
Same arrangement of atoms: Pd2Si, Ti2P, Pu2Co

### FeZr6S2
Space group Pnnm (No. 58), 36 atoms in the conventional cell
Cell: a = 12.611 Å, b = 15.493 Å, c = 3.438 Å
Zr ×4 at 0.0241 0.1067 0.0000; neighbours 2 S at 2.76–2.87 Å, 1 Fe at 2.95 Å, 4 Zr at 3.14 Å
Zr ×4 at 0.4124 0.2501 0.0000; neighbours 4 S at 2.63 Å, 1 Fe at 3.13 Å, 4 Zr at 3.14–3.16 Å
Zr ×4 at 0.0898 0.5793 0.0000; neighbours 2 Fe at 2.59 Å, 1 S at 2.80 Å, 6 Zr at 3.12–3.16 Å
Zr ×4 at 0.3323 0.4833 0.0000; neighbours 2 Fe at 2.66 Å, 2 S at 2.71 Å, 2 Zr at 3.14 Å
Zr ×4 at 0.6943 0.2913 0.0000; neighbours 2 Fe at 2.62 Å, 3 S at 2.64–2.70 Å
Zr ×4 at 0.6203 0.0870 0.0000; neighbours 3 S at 2.61–2.67 Å, 4 Zr at 3.12–3.16 Å, 1 Fe at 3.17 Å
Fe ×4 at 0.2576 0.0920 0.0000; neighbours 9 Zr at 2.59–3.17 Å, 2 Fe at 3.44 Å
S ×4 at 0.0626 0.2894 0.0000; neighbours 8 Zr at 2.63–2.87 Å
S ×4 at 0.8122 0.1508 0.0000; neighbours 7 Zr at 2.61–2.76 Å
Volume 167.9 Å³ per formula unit, formation energy -187 kcal/mol

### Sb2F13
Space group P1 (No. 1), 15 atoms in the conventional cell
Cell: a = 5.451 Å, b = 6.435 Å, c = 7.408 Å, α = 115.21 °, β = 92.74 °, γ = 96.92 °
Sb ×1 at 0.8237 0.8445 0.7155; neighbours 6 F at 1.85–2.14 Å
Sb ×1 at 0.1556 0.1583 0.2872; neighbours 6 F at 1.83–2.26 Å
F ×1 at 0.5099 0.5025 0.0922
F ×1 at 0.3472 0.4101 0.9145
F ×1 at 0.0461 1.0000 0.9995; neighbours 2 Sb at 1.95–2.14 Å
F ×1 at 0.1152 0.9252 0.6241; neighbours 1 Sb at 1.86 Å
F ×1 at 0.8530 0.0647 0.3483; neighbours 1 Sb at 1.83 Å
F ×1 at 0.9365 0.5749 0.6940; neighbours 1 Sb at 1.86 Å
F ×1 at 0.0884 0.4198 0.2653; neighbours 1 Sb at 1.84 Å
F ×1 at 0.6318 0.7058 0.4696; neighbours 1 Sb at 1.85 Å
F ×1 at 0.3355 0.3241 0.5340; neighbours 1 Sb at 1.83 Å
F ×1 at 0.5806 0.7997 0.8680; neighbours 1 Sb at 1.86 Å
F ×1 at 0.5112 0.2231 0.1617; neighbours 1 Sb at 2.26 Å
F ×1 at 0.7556 0.1437 0.7902; neighbours 1 Sb at 1.85 Å
F ×1 at 0.3097 0.9037 0.2360; neighbours 1 Sb at 1.83 Å
Volume 232.0 Å³ per formula unit, formation energy -611 kcal/mol

### Ge3Sb2Te6
Space group R3m (No. 160), 33 atoms in the conventional cell
Cell: a = 4.155 Å, c = 63.430 Å
Ge ×3 at 0.3333 0.6667 0.2088; neighbours 3 Te at 2.80 Å
Ge ×3 at 0.0000 0.0000 0.2659; neighbours 3 Te at 2.79 Å
Ge ×3 at 0.3333 0.6667 0.0230; neighbours 3 Te at 2.79 Å
Sb ×3 at 0.0000 0.0000 0.0841; neighbours 6 Te at 2.97–3.15 Å
Sb ×3 at 0.6667 0.3333 0.1478; neighbours 6 Te at 2.98–3.12 Å
Te ×3 at 0.3333 0.6667 0.1163; neighbours 6 Sb at 3.12–3.15 Å
Te ×3 at 0.6667 0.3333 0.0565; neighbours 3 Sb at 2.97 Å
Te ×3 at 0.6667 0.3333 0.2315; neighbours 3 Ge at 2.80 Å
Te ×3 at 0.0000 0.0000 0.0006; neighbours 3 Ge at 2.79 Å
Te ×3 at 0.0000 0.0000 0.1758; neighbours 3 Sb at 2.98 Å
Te ×3 at 0.3333 0.6667 0.2883; neighbours 3 Ge at 2.79 Å
Volume 316.0 Å³ per formula unit, formation energy -18 kcal/mol
Same arrangement of atoms: Ge3Bi2Te6

### CuTbS2
Space group P2_1/c (No. 14), 16 atoms in the conventional cell
Cell: a = 6.368 Å, b = 6.983 Å, c = 6.685 Å, β = 98.05 °
Tb ×4 at 0.6946 0.9507 0.8031; neighbours 7 S at 2.75–2.94 Å
Cu ×4 at 0.9141 0.1584 0.4439; neighbours 4 S at 2.30–2.42 Å
S ×4 at 0.5733 0.2726 0.9998; neighbours 1 Cu at 2.30 Å, 4 Tb at 2.75–2.83 Å
S ×4 at 0.9073 0.6129 0.7170; neighbours 3 Cu at 2.31–2.42 Å, 3 Tb at 2.80–2.94 Å
Volume 73.6 Å³ per formula unit, formation energy -152 kcal/mol

### La5Pb3As
Space group P6_3/mcm (No. 193), 18 atoms in the conventional cell
Cell: a = 9.579 Å, c = 7.220 Å
La ×6 at 0.7556 0.0000 0.2500; neighbours 2 As at 2.96 Å, 5 Pb at 3.34–3.90 Å, 10 La at 4.05–4.30 Å
La ×4 at 0.3333 0.6667 0.5000; neighbours 6 Pb at 3.44 Å, 8 La at 3.61–4.11 Å
As ×2 at 0.0000 0.0000 0.5000; neighbours 6 La at 2.96 Å
Pb ×6 at 0.3991 0.0000 0.2500; neighbours 9 La at 3.34–3.90 Å
Volume 286.8 Å³ per formula unit, formation energy -213 kcal/mol
Same arrangement of atoms: La5NiGe3, La5Pb3Sb, Er5Ge3C, Y5Si3C